# Relaxed crystal structure (calculated, ±1.2 kcal/mol per atom)

### BN
Space group P1 (No. 1), 100 atoms in the conventional cell
Cell: a = 9.894 Å, b = 10.727 Å, c = 10.986 Å, α = 91.80 °, β = 91.10 °, γ = 93.66 °
B: neighbours 1 to 3 N at 1.28–1.70 Å, 0 to 4 B at 1.60–1.99 Å
N: neighbours 0 to 4 B at 1.28–1.70 Å, 0 to 1 N at 1.10 Å
Volume 23.3 Å³ per formula unit, formation energy -31 kcal/mol